## Crystal structures (calculated, ±1.2 kcal/mol per atom)

### NpCrO11
Space group P2_1/c (No. 14), 52 atoms in the conventional cell
Cell: a = 8.805 Å, b = 10.365 Å, c = 9.210 Å, β = 97.78 °
Np ×4; neighbours 7 O at 1.75–2.41 Å
Cr ×4; neighbours 4 O at 1.58–1.69 Å
O ×4; neighbours 1 Np at 1.75 Å
O ×4; neighbours 1 Np at 1.75 Å
O ×4; neighbours 1 Cr at 1.58 Å
O ×4; neighbours 1 Cr at 1.68 Å, 1 Np at 2.36 Å
O ×4; neighbours 1 O at 1.20 Å
O ×4; neighbours 1 Cr at 1.67 Å, 1 Np at 2.30 Å
O ×4; neighbours 1 Cr at 1.69 Å, 1 Np at 2.41 Å
O ×4; neighbours 1 O at 1.27 Å
O ×4; neighbours 1 O at 1.27 Å
O ×4; neighbours 2 O at 1.27 Å
O ×4; neighbours 2 Np at 2.12 Å
Volume 208.2 Å³ per formula unit, formation energy -333 kcal/mol

### Tb3Co2Ge4
Space group C2/m (No. 12), 18 atoms in the conventional cell
Cell: a = 10.627 Å, b = 4.128 Å, c = 7.989 Å, β = 107.54 °
Tb ×2; neighbours 8 Ge at 2.96–3.33 Å, 4 Co at 3.69 Å, 8 Tb at 3.73–4.13 Å
Tb ×4; neighbours 4 Co at 2.89–3.23 Å, 8 Ge at 2.94–3.29 Å, 6 Tb at 3.39–4.13 Å
Co ×4; neighbours 4 Ge at 2.35–2.42 Å, 6 Tb at 2.89–3.69 Å, 2 Co at 2.91 Å
Ge ×4; neighbours 3 Co at 2.35–2.42 Å, 6 Tb at 3.03–3.29 Å
Ge ×4; neighbours 1 Co at 2.39 Å, 2 Ge at 2.69 Å, 6 Tb at 2.94–3.33 Å
Volume 167.1 Å³ per formula unit, formation energy -167 kcal/mol

### Sr3CrN3
Space group P6_3/m (No. 176), 14 atoms in the conventional cell
Cell: a = 7.737 Å, c = 5.204 Å
Sr ×6; neighbours 5 N at 2.66–2.88 Å
Cr ×2; neighbours 3 N at 1.73 Å
N ×6; neighbours 1 Cr at 1.73 Å, 5 Sr at 2.66–2.88 Å
Volume 134.9 Å³ per formula unit, formation energy -139 kcal/mol
Same arrangement of atoms: Ba3WN3, Ba3IrN3, Ba3MoN3, Ba3OsN3

### ScRh2Al
Space group Fm-3m (No. 225), 16 atoms in the conventional cell
Cell: a = 6.162 Å
Sc ×4; neighbours 8 Rh at 2.67 Å, 6 Al at 3.08 Å
Al ×4; neighbours 8 Rh at 2.67 Å, 6 Sc at 3.08 Å
Rh ×8; neighbours 4 Sc at 2.67 Å, 4 Al at 2.67 Å, 6 Rh at 3.08 Å
Volume 58.5 Å³ per formula unit, formation energy -104 kcal/mol
Same arrangement of atoms: VOs2Si, Mg2IrCd, Y2RuAu, Ti2MoGa